Relaxed crystal structure (computed, ±3 kJ/mol per atom)

Li9Mn20O40
Space group P1 (No. 1), 69 atoms in the conventional cell
Cell: a = 8.188 Å, b = 9.975 Å, c = 10.049 Å, α = 80.39 °, β = 66.22 °, γ = 65.84 °
Li: neighbours 4 O at 1.89–2.00 Å
Mn: neighbours 6 O at 1.86–2.18 Å, 0 to 2 Mn at 2.79–2.82 Å
O: neighbours 3 Mn at 1.86–2.18 Å, 0 to 1 Li at 1.89–2.00 Å
Volume 685.3 Å³ per formula unit, formation energy -13725 kJ/mol

Relaxed crystal structure (±0.7 kcal/mol per atom)

### Li5Mn6O16
Space group R-3m (No. 166), 81 atoms in the conventional cell
Cell: a = 5.657 Å, c = 28.468 Å
Li ×6 at 0.0000 0.0000 0.3130; neighbours 4 O at 1.92 Å
Li ×6 at 0.0000 0.0000 0.1897; neighbours 4 O at 1.91–2.01 Å
Li ×3 at 0.3333 0.6667 0.1667; neighbours 6 O at 2.03 Å
Mn ×18 at 0.5003 0.0005 0.2503; neighbours 6 O at 1.85–1.93 Å
O ×18 at 0.8231 0.6463 0.2841; neighbours 2 Mn at 1.85 Å, 1 Li at 1.92 Å
O ×6 at 0.3333 0.6667 0.2862; neighbours 1 Li at 1.92 Å, 3 Mn at 1.93 Å
O ×18 at 0.6386 0.8193 0.2147; neighbours 2 Mn at 1.87 Å, 2 Li at 1.91–2.03 Å
O ×6 at 0.6667 0.3333 0.2143; neighbours 3 Mn at 1.93 Å, 1 Li at 2.01 Å
Volume 263.0 Å³ per formula unit, formation energy -1129 kcal/mol